Relaxed crystal structures (calculated, ±0.03 eV per atom)

### AgMgF5
Space group P-1 (No. 2), 14 atoms in the conventional cell
Cell: a = 5.155 Å, b = 5.174 Å, c = 8.233 Å, α = 103.43 °, β = 100.51 °, γ = 109.52 °
Mg ×2 at 0.4911 0.2388 0.7479
Ag ×1 at 0.0000 0.0000 0.0000
Ag ×1 at 0.0000 0.5000 0.5000
F ×2 at 0.1976 0.4507 0.2482
F ×2 at 0.7989 0.7174 0.4267
F ×2 at 0.2980 0.8847 0.0792
F ×2 at 0.7594 0.7528 0.1012
F ×2 at 0.6517 0.1594 0.4054
Volume 96.5 Å³ per formula unit, formation energy -14.53 eV per formula unit

### AgMgF5
Space group P2_1/c (No. 14), 28 atoms in the conventional cell
Cell: a = 5.182 Å, b = 9.292 Å, c = 8.341 Å, β = 109.83 °
Mg ×4 at 0.4868 0.0070 0.7929
Ag ×4 at 0.8967 0.7560 0.6356
F ×4 at 0.6121 0.8838 0.6449
F ×4 at 0.6321 0.6106 0.5152
F ×4 at 0.8415 0.3838 0.7257
F ×4 at 0.8217 0.1294 0.8746
F ×4 at 0.7510 0.6382 0.8533
Volume 94.5 Å³ per formula unit, formation energy -14.61 eV per formula unit